CoPO4 polymorphs (computed, ±7 meV/atom)

1) P2_1/c, 97.0 Å³ per formula unit, energy above the lowest 79 meV/atom
   Co: 4 O at 1.83–1.85 Å
   P: 4 O at 1.53 Å
   O: 1 P at 1.53 Å, 1 Co at 1.83–1.85 Å
2) P2_1/c, 70.6 Å³ per formula unit, energy above the lowest 59 meV/atom
   Co: 5 to 6 O at 1.80–2.12 Å
   P: 4 O at 1.51–1.57 Å
   O: 1 P at 1.51–1.57 Å, 1 to 2 Co at 1.80–2.12 Å
3) Pnma, 64.4 Å³ per formula unit, energy above the lowest 7 meV/atom
   Co: 6 O at 1.83–2.16 Å
   P: 4 O at 1.53–1.55 Å
   O: 1 P at 1.53–1.55 Å, 1 to 2 Co at 1.83–2.16 Å
4) Cmcm, 62.9 Å³ per formula unit, energy above the lowest 0 meV/atom
   Co: 6 O at 1.85–2.09 Å
   P: 4 O at 1.52–1.55 Å
   O: 1 P at 1.52–1.55 Å, 1 to 2 Co at 1.85–2.09 Å


CoPSe polymorphs

1) Pbca, 43.8 Å³ per formula unit, relative energy 0 meV/atom
   Co: 3 P at 2.22–2.25 Å, 3 Se at 2.36–2.41 Å
   P: 3 Co at 2.22–2.25 Å, 1 Se at 2.31 Å
   Se: 1 P at 2.31 Å, 3 Co at 2.36–2.41 Å
2) P2_13, 43.1 Å³ per formula unit, relative energy 17 meV/atom
   Co: 3 P at 2.27 Å, 3 Se at 2.37 Å
   P: 3 Co at 2.27 Å, 1 Se at 2.29 Å
   Se: 1 P at 2.29 Å, 3 Co at 2.37 Å


CoPb2TeO6 polymorphs (±1.5 kcal/mol)

1) Fm-3m, 126.1 Å³ per formula unit, relative energy 3.7 kcal/mol
   Co: 6 O at 2.07 Å
   Te: 6 O at 1.91 Å
   Pb: 12 O at 2.82 Å
   O: 1 Te at 1.91 Å, 1 Co at 2.07 Å, 4 Pb at 2.82 Å

2) R-3, 126.7 Å³ per formula unit, relative energy 0.2 kcal/mol
   Co: 6 O at 2.11 Å
   Te: 6 O at 1.92 Å
   Pb: 9 O at 2.56–2.89 Å
   O: 1 Te at 1.92 Å, 1 Co at 2.11 Å, 3 Pb at 2.56–2.89 Å

3) C2/m, 126.7 Å³ per formula unit, relative energy 0.0 kcal/mol
   Co: 6 O at 2.08–2.12 Å
   Te: 6 O at 1.91 Å
   Pb: 11 O at 2.58–3.08 Å
   O: 1 Te at 1.91 Å, 1 Co at 2.08 Å, 3 Pb at 2.58–2.84 Å
   O: 1 Te at 1.93 Å, 1 Co at 2.12 Å, 4 Pb at 2.58–3.08 Å

4) P2_1/c, 126.7 Å³ per formula unit, relative energy 0.0 kcal/mol
   Co: 6 O at 2.08–2.12 Å
   Te: 6 O at 1.92 Å
   Pb: 10 O at 2.56–3.06 Å
   O: 1 Te at 1.92 Å, 1 Co at 2.08 Å, 3 Pb at 2.58–2.85 Å
   O: 1 Te at 1.93 Å, 1 Co at 2.12 Å, 4 Pb at 2.59–3.06 Å
   O: 1 Te at 1.93 Å, 1 Co at 2.12 Å, 3 Pb at 2.56–2.97 Å